## Crystal structures (calculated, from a machine-learned potential, ±0.05 eV/atom)

NaAlP2S6
Space group Fdd2 (No. 43), 80 atoms in the conventional cell
Cell: a = 7.958 Å, b = 10.909 Å, c = 20.772 Å
Na ×8 at 0.2500 0.2500 0.8430; neighbours 6 S at 2.84–2.89 Å
Al ×8 at 0.2500 0.7500 0.6771; neighbours 6 S at 2.39–2.45 Å
P ×16 at 0.8622 0.3089 0.5178; neighbours 3 S at 2.02–2.04 Å, 1 P at 2.20 Å
S ×16 at 0.7731 0.0114 0.8517; neighbours 1 P at 2.04 Å, 1 Al at 2.39 Å, 1 Na at 2.86 Å
S ×16 at 0.2813 0.9836 0.5094; neighbours 1 P at 2.02 Å, 1 Al at 2.45 Å, 1 Na at 2.84 Å
S ×16 at 0.4921 0.7223 0.9401; neighbours 1 P at 2.02 Å, 1 Al at 2.44 Å, 1 Na at 2.89 Å
Volume 225.4 Å³ per formula unit, formation energy -0.793 eV/atom

KCoH6N6O8
Space group P2_12_12_1 (No. 19), 88 atoms in the conventional cell
Cell: a = 6.630 Å, b = 11.068 Å, c = 12.649 Å
K ×4 at 0.8194 0.1361 0.5250; neighbours 10 O at 2.74–3.05 Å
Co ×4 at 0.7370 0.4141 0.1882; neighbours 6 N at 1.92–1.95 Å
H ×4 at 0.9255 0.7009 0.5395; neighbours 1 N at 1.02 Å
H ×4 at 0.9088 0.7897 0.6430; neighbours 1 N at 1.02 Å
H ×4 at 0.0719 0.1042 0.2935; neighbours 1 N at 1.02 Å
H ×4 at 0.0552 0.4970 0.2676; neighbours 1 N at 1.02 Å
H ×4 at 0.8570 0.5589 0.3247; neighbours 1 N at 1.02 Å
H ×4 at 0.4185 0.3179 0.1383; neighbours 1 N at 1.02 Å
N ×4 at 0.5110 0.4748 0.2710; neighbours 2 O at 1.24 Å, 1 Co at 1.95 Å
N ×4 at 0.6745 0.5282 0.0750; neighbours 2 O at 1.23 Å, 1 Co at 1.95 Å
N ×4 at 0.2853 0.1968 0.6962; neighbours 2 O at 1.23 Å, 1 Co at 1.94 Å
N ×4 at 0.5380 0.6511 0.6117; neighbours 2 O at 1.23 Å, 1 Co at 1.92 Å
N ×4 at 0.9362 0.7033 0.6199; neighbours 3 H at 1.02 Å, 1 Co at 1.94 Å
N ×4 at 0.5854 0.4694 0.7544; neighbours 3 H at 1.02 Å, 1 Co at 1.94 Å
O ×4 at 0.5416 0.5412 0.3482; neighbours 1 N at 1.24 Å, 1 K at 2.93 Å
O ×4 at 0.3375 0.4397 0.2527; neighbours 1 N at 1.24 Å, 1 K at 2.94 Å
O ×4 at 0.5268 0.5096 0.0183; neighbours 1 N at 1.23 Å, 1 K at 2.74 Å
O ×4 at 0.7780 0.6202 0.0619; neighbours 1 N at 1.24 Å, 2 K at 2.81–2.89 Å
O ×4 at 0.8580 0.7556 0.8407; neighbours 1 N at 1.24 Å, 2 K at 2.87–3.04 Å
O ×4 at 0.9822 0.2377 0.1084; neighbours 1 N at 1.24 Å
O ×4 at 0.0448 0.7914 0.1581; neighbours 1 N at 1.23 Å, 2 K at 3.02–3.05 Å
O ×4 at 0.4153 0.5847 0.5678; neighbours 1 N at 1.23 Å, 1 K at 2.78 Å
Volume 232.1 Å³ per formula unit, formation energy -0.542 eV/atom


## Crystal structures (±0.05 eV per atom)

### LiSm4V4O12
Space group P1 (No. 1), 21 atoms in the conventional cell
Cell: a = 5.303 Å, b = 5.849 Å, c = 7.637 Å, α = 89.11 °, β = 90.00 °, γ = 88.71 °
Li ×1 at 0.1357 0.7340 0.3545; neighbours 4 O at 1.83–1.86 Å
Sm ×1 at 0.0160 0.5721 0.7499; neighbours 9 O at 2.31–3.15 Å
Sm ×1 at 0.9671 0.3926 0.2293; neighbours 9 O at 2.29–3.22 Å
Sm ×1 at 0.5476 0.9276 0.2445; neighbours 9 O at 2.28–3.01 Å
Sm ×1 at 0.4746 0.0750 0.7519; neighbours 9 O at 2.30–3.15 Å
V ×1 at 0.9951 0.0249 0.5143; neighbours 6 O at 1.92–2.25 Å
V ×1 at 0.5050 0.5016 0.5008; neighbours 6 O at 1.97–2.12 Å
V ×1 at 0.0049 0.9898 0.9965; neighbours 6 O at 1.96–2.11 Å
V ×1 at 0.4943 0.5017 0.9982; neighbours 6 O at 2.00–2.10 Å
O ×1 at 0.6922 0.2013 0.4437; neighbours 2 V at 1.96–2.05 Å, 3 Sm at 2.37–2.72 Å
O ×1 at 0.3059 0.8113 0.5523; neighbours 1 Li at 1.83 Å, 2 V at 2.06–2.12 Å, 3 Sm at 2.37–2.76 Å
O ×1 at 0.1950 0.3120 0.5530; neighbours 2 V at 2.03 Å, 3 Sm at 2.34–2.78 Å
O ×1 at 0.8161 0.6945 0.4431; neighbours 1 Li at 1.84 Å, 2 V at 2.06–2.25 Å, 3 Sm at 2.46–2.65 Å
O ×1 at 0.1899 0.2998 0.9506; neighbours 2 V at 2.06–2.11 Å, 3 Sm at 2.37–2.51 Å
O ×1 at 0.8090 0.6902 0.0499; neighbours 2 V at 2.06–2.09 Å, 3 Sm at 2.34–2.64 Å
O ×1 at 0.6916 0.1926 0.0480; neighbours 2 V at 2.06–2.10 Å, 3 Sm at 2.28–2.64 Å
O ×1 at 0.3096 0.8020 0.9457; neighbours 2 V at 1.98–2.03 Å, 3 Sm at 2.34–2.73 Å
O ×1 at 0.1046 0.0191 0.2541; neighbours 1 Li at 1.83 Å, 2 V at 2.05–2.07 Å, 3 Sm at 2.29–3.01 Å
O ×1 at 0.8950 0.9661 0.7527; neighbours 2 V at 1.92–1.96 Å, 3 Sm at 2.30–3.15 Å
O ×1 at 0.6008 0.4631 0.7490; neighbours 2 V at 1.97–2.00 Å, 3 Sm at 2.31–3.15 Å
O ×1 at 0.3811 0.5473 0.2514; neighbours 1 Li at 1.86 Å, 2 V at 2.03–2.04 Å, 3 Sm at 2.40–3.22 Å
Volume 236.8 Å³ per formula unit, formation energy -64.20 eV per formula unit

### LaCl3O9
Space group P1 (No. 1), 26 atoms in the conventional cell
Cell: a = 6.642 Å, b = 8.063 Å, c = 8.258 Å, α = 86.42 °, β = 69.34 °, γ = 76.23 °
La ×1 at 0.2023 0.7282 0.3428; neighbours 10 O at 2.28–3.31 Å, 6 Cl at 3.25–3.85 Å
La ×1 at 0.7549 0.2798 0.5651; neighbours 9 O at 2.46–2.78 Å, 6 Cl at 3.22–3.85 Å
Cl ×1 at 0.8357 0.9267 0.7656; neighbours 2 O at 1.57–1.60 Å, 2 La at 3.23–3.68 Å
Cl ×1 at 0.1626 0.1573 0.0872; neighbours 2 O at 1.46–1.49 Å
Cl ×1 at 0.6596 0.9853 0.2953; neighbours 3 O at 1.48 Å, 2 La at 3.66–3.85 Å
Cl ×1 at 0.1207 0.4311 0.7300; neighbours 3 O at 1.48 Å, 3 La at 3.63–3.85 Å
Cl ×1 at 0.4619 0.5687 0.9522; neighbours 3 O at 1.48–1.50 Å, 2 La at 3.25–3.72 Å
Cl ×1 at 0.7948 0.5465 0.2548; neighbours 2 O at 1.59 Å, 3 La at 3.22–3.68 Å
O ×1 at 0.3483 0.9596 0.7270; neighbours 1 O at 1.20 Å
O ×1 at 0.0711 0.1437 0.2785; neighbours 1 Cl at 1.49 Å, 2 La at 2.63–3.31 Å
O ×1 at 0.4563 0.9289 0.3150; neighbours 1 Cl at 1.48 Å, 1 La at 2.55 Å
O ×1 at 0.1099 0.5962 0.6406; neighbours 1 Cl at 1.48 Å, 1 La at 2.54 Å
O ×1 at 0.3780 0.4563 0.0962; neighbours 1 Cl at 1.48 Å, 1 La at 2.82 Å
O ×1 at 0.5592 0.5309 0.3856; neighbours 1 Cl at 1.59 Å, 2 La at 2.65–2.78 Å
O ×1 at 0.6721 0.4694 0.8252; neighbours 1 Cl at 1.49 Å, 1 La at 2.54 Å
O ×1 at 0.0947 0.3071 0.6187; neighbours 1 Cl at 1.48 Å, 1 La at 2.51 Å
O ×1 at 0.9410 0.5141 0.3750; neighbours 1 Cl at 1.59 Å, 2 La at 2.63–2.67 Å
O ×1 at 0.9969 0.1910 0.0030; neighbours 1 Cl at 1.46 Å
O ×1 at 0.9975 0.9671 0.5793; neighbours 1 Cl at 1.60 Å, 2 La at 2.59–2.67 Å
O ×1 at 0.7761 0.8669 0.3948; neighbours 1 Cl at 1.48 Å, 1 La at 2.67 Å
O ×1 at 0.1023 0.8118 0.1080; neighbours 1 La at 2.28 Å
O ×1 at 0.5277 0.6987 0.0331; neighbours 1 Cl at 1.50 Å, 1 La at 2.68 Å
O ×1 at 0.3853 0.8112 0.6874; neighbours 1 O at 1.20 Å
O ×1 at 0.6571 0.0993 0.8192; neighbours 1 Cl at 1.57 Å, 1 La at 2.46 Å
O ×1 at 0.5853 0.1534 0.3889; neighbours 1 Cl at 1.49 Å, 1 La at 2.51 Å
O ×1 at 0.3489 0.3711 0.7314; neighbours 1 Cl at 1.48 Å, 1 La at 2.50 Å
Volume 200.9 Å³ per formula unit, formation energy -7.77 eV per formula unit

### LiSiCSbO7
Space group P1 (No. 1), 22 atoms in the conventional cell
Cell: a = 5.053 Å, b = 6.271 Å, c = 8.850 Å, α = 95.90 °, β = 93.44 °, γ = 94.65 °
Li ×1 at 0.3324 0.4874 0.8020; neighbours 5 O at 1.88–2.21 Å
Li ×1 at 0.7910 0.9980 0.1833; neighbours 4 O at 1.85–2.29 Å
Si ×1 at 0.7005 0.7472 0.5709; neighbours 4 O at 1.60–1.62 Å
Si ×1 at 0.2615 0.2567 0.4266; neighbours 4 O at 1.61–1.64 Å
Sb ×1 at 0.7888 0.2625 0.6567; neighbours 6 O at 1.92–2.04 Å, 1 C at 2.48 Å
Sb ×1 at 0.1776 0.7334 0.3418; neighbours 6 O at 1.90–2.06 Å, 1 C at 2.49 Å
C ×1 at 0.7506 0.2508 0.9337; neighbours 3 O at 1.21–1.35 Å, 1 Sb at 2.48 Å
C ×1 at 0.2837 0.7525 0.0721; neighbours 3 O at 1.21–1.34 Å, 1 Sb at 2.49 Å
O ×1 at 0.3408 0.7361 0.9407; neighbours 1 C at 1.21 Å, 1 Li at 1.88 Å
O ×1 at 0.9721 0.3074 0.8698; neighbours 1 C at 1.32 Å, 1 Sb at 2.03 Å, 1 Li at 2.21 Å
O ×1 at 0.5432 0.2289 0.8286; neighbours 1 C at 1.35 Å, 1 Li at 2.04 Å, 1 Sb at 2.04 Å
O ×1 at 0.8536 0.9654 0.6551; neighbours 1 Si at 1.60 Å, 1 Sb at 1.92 Å
O ×1 at 0.6943 0.5591 0.6843; neighbours 1 Si at 1.62 Å, 1 Sb at 1.95 Å, 1 Li at 2.20 Å
O ×1 at 0.1330 0.3407 0.5861; neighbours 1 Si at 1.64 Å, 1 Sb at 1.93 Å, 1 Li at 2.18 Å
O ×1 at 0.3931 0.7876 0.5273; neighbours 1 Si at 1.62 Å, 1 Sb at 1.90 Å
O ×1 at 0.5678 0.2108 0.4698; neighbours 1 Si at 1.63 Å, 1 Sb at 1.92 Å
O ×1 at 0.8395 0.6664 0.4174; neighbours 1 Si at 1.62 Å, 1 Sb at 1.90 Å
O ×1 at 0.0960 0.0372 0.3465; neighbours 1 Si at 1.62 Å, 1 Sb at 1.98 Å, 1 Li at 2.03 Å
O ×1 at 0.2479 0.4362 0.3100; neighbours 1 Si at 1.61 Å, 1 Sb at 1.92 Å
O ×1 at 0.4596 0.8042 0.1919; neighbours 1 C at 1.34 Å, 1 Li at 2.00 Å, 1 Sb at 2.06 Å
O ×1 at 0.0403 0.7177 0.1202; neighbours 1 C at 1.33 Å, 1 Sb at 2.03 Å, 1 Li at 2.29 Å
O ×1 at 0.7326 0.2178 0.0652; neighbours 1 C at 1.21 Å, 1 Li at 1.85 Å
Volume 138.7 Å³ per formula unit, formation energy -22.74 eV per formula unit

### MgY2Cu2
Space group P4/mbm (No. 127), 10 atoms in the conventional cell
Cell: a = 7.617 Å, c = 3.700 Å
Y ×4 at 0.1719 0.6719 0.5000; neighbours 6 Cu at 2.89–2.93 Å, 4 Mg at 3.37 Å, 7 Y at 3.70–3.99 Å
Mg ×2 at 0.5000 0.5000 0.0000; neighbours 4 Cu at 3.03 Å, 8 Y at 3.37 Å
Cu ×4 at 0.6214 0.1214 0.0000; neighbours 1 Cu at 2.62 Å, 6 Y at 2.89–2.93 Å, 2 Mg at 3.03 Å
Volume 107.3 Å³ per formula unit, formation energy -1.14 eV per formula unit
Same arrangement of atoms: Sm2Pd2Pb, Lu2Pd2In, Tb2Au2Sn, Ce2Pd2Sn

### BaCuAlTiO5
Space group P1 (No. 1), 9 atoms in the conventional cell
Cell: a = 3.757 Å, b = 4.773 Å, c = 7.014 Å, α = 87.60 °, β = 75.43 °, γ = 86.25 °
Ba ×1 at 0.9275 0.9039 0.9855; neighbours 9 O at 2.64–3.51 Å
Ti ×1 at 0.6257 0.4610 0.6587; neighbours 5 O at 1.76–2.06 Å
Al ×1 at 0.0455 0.8709 0.4497; neighbours 4 O at 1.72–1.83 Å
Cu ×1 at 0.5051 0.3690 0.2866; neighbours 2 O at 1.85–1.87 Å
O ×1 at 0.1267 0.6116 0.6351; neighbours 1 Al at 1.83 Å, 2 Ti at 2.01–2.02 Å, 1 Ba at 2.79 Å
O ×1 at 0.7295 0.0850 0.6343; neighbours 1 Ti at 1.82 Å, 1 Al at 1.82 Å, 2 Ba at 2.83–3.51 Å
O ×1 at 0.7558 0.6393 0.3792; neighbours 1 Al at 1.77 Å, 1 Cu at 1.87 Å, 1 Ti at 2.06 Å, 1 Ba at 2.93 Å
O ×1 at 0.2798 0.0520 0.2438; neighbours 1 Al at 1.72 Å, 1 Cu at 1.85 Å, 2 Ba at 2.64–2.71 Å
O ×1 at 0.5042 0.5073 0.9149; neighbours 1 Ti at 1.76 Å, 3 Ba at 2.69–3.28 Å
Volume 121.4 Å³ per formula unit, formation energy -24.73 eV per formula unit

### MgSiO3
Space group P2_1/c (No. 14), 40 atoms in the conventional cell
Cell: a = 6.427 Å, b = 11.913 Å, c = 5.244 Å, β = 94.50 °
Mg ×4 at 0.8467 0.8542 0.5422; neighbours 6 O at 1.96–2.24 Å
Mg ×4 at 0.4259 0.3376 0.4191; neighbours 5 O at 1.94–2.06 Å
Si ×4 at 0.3408 0.9049 0.6634; neighbours 4 O at 1.59–1.70 Å
Si ×4 at 0.9321 0.4045 0.3871; neighbours 5 O at 1.66–1.82 Å
O ×4 at 0.3708 0.0375 0.6847; neighbours 1 Si at 1.59 Å, 2 Mg at 1.94–2.18 Å
O ×4 at 0.8261 0.1282 0.5702; neighbours 2 Si at 1.61–1.79 Å, 1 Mg at 2.24 Å
O ×4 at 0.5502 0.6758 0.1874; neighbours 1 Si at 1.65 Å, 3 Mg at 2.02–2.14 Å
O ×4 at 0.2706 0.8654 0.9560; neighbours 2 Si at 1.66–1.70 Å, 1 Mg at 2.04 Å
O ×4 at 0.0652 0.4582 0.6812; neighbours 2 Si at 1.67–1.82 Å, 1 Mg at 1.96 Å
O ×4 at 0.1164 0.1903 0.8483; neighbours 1 Si at 1.66 Å, 3 Mg at 2.02–2.15 Å
Volume 50.0 Å³ per formula unit, formation energy -15.48 eV per formula unit